## Relaxed crystal structures (computed, machine-learned potential, ±5 kJ/mol per atom)

Na2BeSi2O6
Space group Fdd2 (No. 43), 264 atoms in the conventional cell
Cell: a = 6.836 Å, b = 21.003 Å, c = 21.003 Å
Na ×16 at 0.0057 0.1735 0.2803
Na ×16 at 0.2602 0.0921 0.1651
Na ×8 at 0.2500 0.2500 0.0114
Na ×8 at 0.0000 0.0000 0.3904
Be ×16 at 0.4847 0.3320 0.0754
Be ×8 at 0.5000 0.0000 0.1157
Si ×16 at 0.2560 0.0660 0.0122
Si ×16 at 0.4887 0.3503 0.4254
Si ×8 at 0.5000 0.0000 0.4095
Si ×8 at 0.2500 0.2500 0.4998
O ×16 at 0.3309 0.1344 0.2710
O ×16 at 0.8096 0.4866 0.4568
O ×16 at 0.9218 0.4448 0.1636
O ×16 at 0.7945 0.3489 0.2328
O ×16 at 0.5608 0.2677 0.0401
O ×16 at 0.9328 0.2763 0.3237
O ×16 at 0.6687 0.3598 0.1153
O ×16 at 0.2006 0.1876 0.1193
O ×16 at 0.9524 0.0614 0.2032
Volume 125.7 Å³ per formula unit, formation energy −3129 kJ/mol

CePd2Pt
Space group P4/mmm (No. 123), 4 atoms in the conventional cell
Cell: a = 4.117 Å, c = 4.102 Å
Ce ×1 at 0.0000 0.0000 0.0000
Pd ×2 at 0.5000 0.0000 0.5000
Pt ×1 at 0.5000 0.5000 0.0000
Volume 69.5 Å³ per formula unit, formation energy −359 kJ/mol

Ba2Ni7F18
Space group P-1 (No. 2), 27 atoms in the conventional cell
Cell: a = 6.888 Å, b = 7.185 Å, c = 7.408 Å, α = 94.35 °, β = 93.29 °, γ = 115.80 °
Ba ×2 at 0.6866 0.3080 0.3663
Ni ×2 at 0.3935 0.2773 0.8820
Ni ×2 at 0.1811 0.3849 0.1964
Ni ×2 at 0.8087 0.1225 0.8176
Ni ×1 at 0.0000 0.0000 0.5000
F ×2 at 0.3191 0.5125 0.9734
F ×2 at 0.5037 0.0770 0.8185
F ×2 at 0.9006 0.3940 0.7200
F ×2 at 0.2939 0.1752 0.1206
F ×2 at 0.0955 0.1255 0.7598
F ×2 at 0.4797 0.5611 0.3228
F ×2 at 0.1085 0.7710 0.9264
F ×2 at 0.7168 0.9915 0.5568
F ×2 at 0.9210 0.7174 0.5717
Volume 327.5 Å³ per formula unit, formation energy −7089 kJ/mol

Cu2PbSe3O9
Space group P-1 (No. 2), 60 atoms in the conventional cell
Cell: a = 7.770 Å, b = 9.055 Å, c = 12.499 Å, α = 82.38 °, β = 72.86 °, γ = 89.68 °
Cu ×2 at 0.5579 0.5673 0.2953
Cu ×2 at 0.6233 0.1708 0.3011
Cu ×2 at 0.7745 0.1687 0.0370
Cu ×2 at 0.1685 0.2416 0.0106
Pb ×2 at 0.0567 0.1425 0.3434
Pb ×2 at 0.1203 0.6555 0.3487
Se ×2 at 0.6765 0.6292 0.5061
Se ×2 at 0.9174 0.4541 0.1691
Se ×2 at 0.1262 0.1069 0.8016
Se ×2 at 0.4304 0.8818 0.1309
Se ×2 at 0.5548 0.6265 0.8712
Se ×2 at 0.6394 0.0946 0.5525
O ×2 at 0.9845 0.8366 0.0713
O ×2 at 0.8506 0.1416 0.5516
O ×2 at 0.2571 0.3763 0.6354
O ×2 at 0.2475 0.2829 0.1395
O ×2 at 0.6326 0.4424 0.5589
O ×2 at 0.4291 0.7751 0.8410
O ×2 at 0.0452 0.6415 0.9418
O ×2 at 0.7364 0.5517 0.1520
O ×2 at 0.3479 0.1004 0.9487
O ×2 at 0.1351 0.9205 0.8368
O ×2 at 0.2974 0.9518 0.5829
O ×2 at 0.3455 0.7515 0.0718
O ×2 at 0.1205 0.3447 0.4744
O ×2 at 0.5637 0.2230 0.7480
O ×2 at 0.6198 0.9235 0.6316
O ×2 at 0.0409 0.8966 0.2589
O ×2 at 0.1810 0.6775 0.7171
O ×2 at 0.3858 0.4344 0.2553
Volume 208.1 Å³ per formula unit, formation energy −1418 kJ/mol

SmH32C8N4Cl7
Space group P2_12_12 (No. 18), 104 atoms in the conventional cell
Cell: a = 10.273 Å, b = 13.046 Å, c = 8.574 Å
Sm ×2 at 0.5000 0.0000 0.5684
H ×4 at 0.2329 0.8265 0.5396
H ×4 at 0.1125 0.7436 0.5522
H ×4 at 0.1749 0.0573 0.9621
H ×4 at 0.3177 0.0573 0.8694
H ×4 at 0.2011 0.2312 0.0393
H ×4 at 0.2134 0.2189 0.8330
H ×4 at 0.3573 0.2327 0.9470
H ×4 at 0.1117 0.9515 0.6850
H ×4 at 0.1279 0.8357 0.7914
H ×4 at 0.9791 0.8628 0.6919
H ×4 at 0.9707 0.8567 0.4104
H ×4 at 0.1114 0.8188 0.3034
H ×4 at 0.1059 0.9423 0.3909
H ×4 at 0.4294 0.0891 0.1119
H ×4 at 0.3354 0.9741 0.1130
H ×4 at 0.2741 0.0859 0.2054
C ×4 at 0.2593 0.2011 0.9438
C ×4 at 0.0842 0.8713 0.6899
C ×4 at 0.0759 0.8628 0.4018
C ×4 at 0.3318 0.0571 0.1084
N ×4 at 0.1334 0.8204 0.5470
N ×4 at 0.2683 0.0885 0.9613
Cl ×4 at 0.2678 0.0942 0.5600
Cl ×4 at 0.4153 0.8544 0.3717
Cl ×4 at 0.5847 0.1204 0.8005
Cl ×2 at 0.0000 0.0000 0.0361
Volume 574.6 Å³ per formula unit, formation energy −2695 kJ/mol

GdCu6Al6
Space group Immm (No. 71), 26 atoms in the conventional cell
Cell: a = 5.039 Å, b = 8.576 Å, c = 8.717 Å
Gd ×2 at 0.5000 0.5000 0.0000
Al ×4 at 0.0000 0.0000 0.8491
Al ×4 at 0.5000 0.1532 0.0000
Al ×4 at 0.5000 0.0000 0.2974
Cu ×8 at 0.2500 0.7500 0.2500
Cu ×4 at 0.0000 0.7308 0.0000
Volume 188.3 Å³ per formula unit, formation energy −457 kJ/mol

NaBi2Sb3O11
Space group Pn-3 (No. 201), 68 atoms in the conventional cell, origin choice 2
Cell: a = 9.451 Å
Na ×4 at 0.0000 0.0000 0.5000
Bi ×8 at 0.6233 0.6233 0.8767
Sb ×12 at 0.2500 0.5890 0.7500
O ×12 at 0.7500 0.3874 0.7500
O ×24 at 0.5891 0.9601 0.2498
O ×8 at 0.1476 0.3524 0.1476
Volume 211.0 Å³ per formula unit, formation energy −2690 kJ/mol

TlTmS2O9
Space group P2_1/c (No. 14), 52 atoms in the conventional cell
Cell: a = 9.746 Å, b = 7.839 Å, c = 10.107 Å, β = 116.48 °
Tm ×4 at 0.7676 0.6526 0.0347
Tl ×4 at 0.2881 0.6633 0.3318
S ×4 at 0.5578 0.8801 0.6832
S ×4 at 0.9767 0.8008 0.3925
O ×4 at 0.0002 0.2315 0.9637
O ×4 at 0.5963 0.8140 0.8318
O ×4 at 0.9434 0.6693 0.2793
O ×4 at 0.8413 0.5858 0.8488
O ×4 at 0.7863 0.9723 0.0353
O ×4 at 0.5664 0.7421 0.5863
O ×4 at 0.6690 0.0084 0.6847
O ×4 at 0.4022 0.9503 0.6240
O ×4 at 0.8880 0.3943 0.0957
Volume 172.8 Å³ per formula unit, formation energy −2219 kJ/mol